Relaxed crystal structures (computed, ±0.05 eV/atom)

### CaHg2In
Space group Fm-3m (No. 225), 16 atoms in the conventional cell
Cell: a = 7.220 Å
Ca ×4 at 0.5000 0.5000 0.5000; neighbours 8 Hg at 3.13 Å, 6 In at 3.61 Å
In ×4 at 0.0000 0.0000 0.0000; neighbours 8 Hg at 3.13 Å, 6 Ca at 3.61 Å
Hg ×8 at 0.7500 0.7500 0.2500; neighbours 4 In at 3.13 Å, 4 Ca at 3.13 Å
Volume 94.1 Å³ per formula unit, formation energy -0.448 eV/atom

### Sn4GeC12H36
Space group P-1 (No. 2), 106 atoms in the conventional cell
Cell: a = 8.880 Å, b = 9.683 Å, c = 14.001 Å, α = 90.77 °, β = 90.18 °, γ = 110.88 °
Sn ×2 at 0.2327 0.5175 0.2480; neighbours 3 C at 2.15 Å, 1 Ge at 2.59 Å
Sn ×2 at 0.3288 0.1928 0.0806; neighbours 3 C at 2.15 Å, 1 Ge at 2.59 Å
Sn ×2 at 0.4622 0.2451 0.3707; neighbours 3 C at 2.15 Å, 1 Ge at 2.58 Å
Sn ×2 at 0.9722 0.0689 0.2980; neighbours 3 C at 2.15 Å, 1 Ge at 2.58 Å
Ge ×2 at 0.2485 0.2561 0.2485; neighbours 4 Sn at 2.58 Å
H ×2 at 0.4538 0.7726 0.1835; neighbours 1 C at 1.09 Å
H ×2 at 0.5375 0.7109 0.2822; neighbours 1 C at 1.09 Å
H ×2 at 0.5307 0.6280 0.1677; neighbours 1 C at 1.09 Å
H ×2 at 0.0109 0.6075 0.1588; neighbours 1 C at 1.09 Å
H ×2 at 0.1201 0.5491 0.0710; neighbours 1 C at 1.09 Å
H ×2 at 0.9645 0.4164 0.1350; neighbours 1 C at 1.09 Å
H ×2 at 0.2368 0.6860 0.4060; neighbours 1 C at 1.09 Å
H ×2 at 0.0353 0.5712 0.3802; neighbours 1 C at 1.09 Å
H ×2 at 0.1660 0.4972 0.4392; neighbours 1 C at 1.09 Å
H ×2 at 0.2079 0.1983 0.9026; neighbours 1 C at 1.09 Å
H ×2 at 0.0452 0.1321 0.9835; neighbours 1 C at 1.09 Å
H ×2 at 0.1570 0.3241 0.9776; neighbours 1 C at 1.09 Å
H ×2 at 0.3308 0.9317 0.0051; neighbours 1 C at 1.09 Å
H ×2 at 0.4379 0.9710 0.1151; neighbours 1 C at 1.09 Å
H ×2 at 0.2239 0.8958 0.1145; neighbours 1 C at 1.09 Å
H ×2 at 0.6040 0.3160 0.9786; neighbours 1 C at 1.09 Å
H ×2 at 0.5777 0.4543 0.0543; neighbours 1 C at 1.09 Å
H ×2 at 0.6535 0.3231 0.1017; neighbours 1 C at 1.09 Å
H ×2 at 0.5130 0.3385 0.5559; neighbours 1 C at 1.09 Å
H ×2 at 0.3539 0.3876 0.5085; neighbours 1 C at 1.09 Å
H ×2 at 0.3164 0.2039 0.5451; neighbours 1 C at 1.09 Å
H ×2 at 0.7808 0.4070 0.3928; neighbours 1 C at 1.09 Å
H ×2 at 0.7382 0.3791 0.2685; neighbours 1 C at 1.09 Å
H ×2 at 0.6853 0.5136 0.3323; neighbours 1 C at 1.09 Å
H ×2 at 0.5809 0.0255 0.4050; neighbours 1 C at 1.09 Å
H ×2 at 0.3676 0.9535 0.4124; neighbours 1 C at 1.09 Å
H ×2 at 0.4617 0.9817 0.2992; neighbours 1 C at 1.09 Å
H ×2 at 0.6889 0.9713 0.1984; neighbours 1 C at 1.09 Å
H ×2 at 0.7461 0.1645 0.2193; neighbours 1 C at 1.09 Å
H ×2 at 0.8404 0.0974 0.1275; neighbours 1 C at 1.09 Å
H ×2 at 0.8276 0.0372 0.4733; neighbours 1 C at 1.09 Å
H ×2 at 0.0304 0.1588 0.4837; neighbours 1 C at 1.09 Å
H ×2 at 0.8828 0.2235 0.4369; neighbours 1 C at 1.09 Å
H ×2 at 0.8638 0.7710 0.3254; neighbours 1 C at 1.09 Å
H ×2 at 0.9885 0.8154 0.2234; neighbours 1 C at 1.09 Å
H ×2 at 0.0764 0.8436 0.3394; neighbours 1 C at 1.09 Å
C ×2 at 0.4671 0.6763 0.2165; neighbours 3 H at 1.09 Å, 1 Sn at 2.15 Å
C ×2 at 0.0618 0.5237 0.1403; neighbours 3 H at 1.09 Å, 1 Sn at 2.15 Å
C ×2 at 0.1589 0.5744 0.3850; neighbours 3 H at 1.09 Å, 1 Sn at 2.16 Å
C ×2 at 0.1651 0.2145 0.9732; neighbours 3 H at 1.09 Å, 1 Sn at 2.15 Å
C ×2 at 0.3294 0.9708 0.0784; neighbours 3 H at 1.09 Å, 1 Sn at 2.15 Å
C ×2 at 0.5696 0.3395 0.0499; neighbours 3 H at 1.09 Å, 1 Sn at 2.15 Å
C ×2 at 0.4040 0.3002 0.5120; neighbours 3 H at 1.09 Å, 1 Sn at 2.15 Å
C ×2 at 0.6945 0.4046 0.3367; neighbours 3 H at 1.09 Å, 1 Sn at 2.15 Å
C ×2 at 0.4696 0.0252 0.3719; neighbours 3 H at 1.09 Å, 1 Sn at 2.15 Å
C ×2 at 0.7895 0.0764 0.1989; neighbours 3 H at 1.09 Å, 1 Sn at 2.15 Å
C ×2 at 0.9215 0.1287 0.4398; neighbours 3 H at 1.09 Å, 1 Sn at 2.15 Å
C ×2 at 0.9757 0.8483 0.2967; neighbours 3 H at 1.09 Å, 1 Sn at 2.15 Å
Volume 562.3 Å³ per formula unit, formation energy -0.094 eV/atom

### Gd3Sc2Ga3O12
Space group P1 (No. 1), 80 atoms in the conventional cell
Cell: a = 10.817 Å, b = 11.011 Å, c = 11.029 Å, α = 109.42 °, β = 110.03 °, γ = 107.86 °
Gd: neighbours 6 to 8 O at 2.12–3.26 Å
Sc: neighbours 6 O at 1.96–2.44 Å
Ga: neighbours 4 to 5 O at 1.79–2.30 Å
O: neighbours 0 to 2 Ga at 1.79–2.30 Å, 1 Sc at 1.96–2.44 Å, 1 to 3 Gd at 2.12–3.26 Å
Volume 256.1 Å³ per formula unit, formation energy -3.170 eV/atom

### MnSiO3
Space group P2_1/c (No. 14), 40 atoms in the conventional cell
Cell: a = 9.598 Å, b = 9.134 Å, c = 5.269 Å, β = 103.55 °
Mn ×4 at 0.7544 0.5185 0.5291; neighbours 6 O at 2.05–2.63 Å
Mn ×4 at 0.7509 0.1514 0.5221; neighbours 6 O at 2.11–2.26 Å
Si ×4 at 0.0513 0.3351 0.8110; neighbours 4 O at 1.59–1.67 Å
Si ×4 at 0.5429 0.8385 0.2549; neighbours 4 O at 1.59–1.66 Å
O ×4 at 0.1025 0.2062 0.6271; neighbours 2 Si at 1.67 Å, 1 Mn at 2.63 Å
O ×4 at 0.1303 0.4805 0.7535; neighbours 1 Si at 1.59 Å, 2 Mn at 2.05–2.12 Å
O ×4 at 0.8782 0.3409 0.7367; neighbours 1 Si at 1.62 Å, 3 Mn at 2.15–2.26 Å
O ×4 at 0.6025 0.7659 0.0119; neighbours 2 Si at 1.65 Å, 1 Mn at 2.44 Å
O ×4 at 0.3702 0.6599 0.6878; neighbours 1 Si at 1.61 Å, 3 Mn at 2.13–2.22 Å
O ×4 at 0.6191 0.9947 0.2876; neighbours 1 Si at 1.59 Å, 2 Mn at 2.09 Å
Volume 56.1 Å³ per formula unit, formation energy -2.783 eV/atom